Average Li voltages between lowest structures, 0 K (computed, machine-learned potential, ±0.17 V)

composition without Li  step                   Li per unit of it  voltage against Li metal (V)
WP5O15                  LiWP5O15 to Li2WP5O15  1 to 2             3.05
W2PO8                   W2PO8 to LiW2PO8       0 to 1             2.47


composition without Li  step                         Li per unit of it  voltage against Li metal (V)
MnH4S2O10               MnH4S2O10 to LiMnH4S2O10     0 to 1             5.23
MnH4S2O10               LiMnH4S2O10 to Li2MnH4S2O10  1 to 2             4.53
MnH8S2O12               MnH8S2O12 to LiMnH8S2O12     0 to 1             5.02
MnH8S2O12               LiMnH8S2O12 to Li2MnH8S2O12  1 to 2             4.21
MnS2O8                  LiMnS2O8 to Li2MnS2O8        1 to 2             4.82
Mn2S3O12                Mn2S3O12 to Li2Mn2S3O12      0 to 2             4.63